# Polymorphs of Li4CO4 (calculated, machine-learned potential, ±1.4 kcal/mol)

A) R3m, 86.4 Å³ per formula unit, relative energy 25.3 kcal/mol
   Li: 3 to 6 O at 1.78–2.41 Å
   C: 4 O at 1.36–1.41 Å
   O: 1 C at 1.36–1.41 Å, 3 to 4 Li at 1.78–2.41 Å
B) Cm, 88.3 Å³ per formula unit, relative energy 23.6 kcal/mol
   Li: 3 O at 1.81–2.00 Å
   C: 4 O at 1.37–1.42 Å
   O: 1 C at 1.37–1.42 Å, 3 Li at 1.81–2.00 Å
C) I-42m, 86.8 Å³ per formula unit, relative energy 15.1 kcal/mol
   Li: 5 O at 1.85–2.46 Å
   C: 4 O at 1.40 Å
   O: 1 C at 1.40 Å, 5 Li at 1.85–2.46 Å
D) Pc, 75.0 Å³ per formula unit, relative energy 11.8 kcal/mol
   Li: 3 to 6 O at 1.83–2.45 Å
   C: 4 O at 1.38–1.43 Å
   O: 1 C at 1.38–1.43 Å, 4 to 5 Li at 1.83–2.45 Å
E) P1, 84.1 Å³ per formula unit, relative energy 13.1 kcal/mol
   Li: 4 O at 1.84–2.17 Å
   C: 4 O at 1.38–1.42 Å
   O: 1 C at 1.38–1.42 Å, 4 Li at 1.84–2.17 Å
F) Cm, 87.9 Å³ per formula unit, relative energy 0.0 kcal/mol
   Li: 3 to 4 O at 1.83–2.16 Å
   C: 3 O at 1.28 Å
   O: 0 to 1 C at 1.28 Å, 3 to 6 Li at 1.83–2.16 Å

---

# Polymorphs of Li4Co2Ni3O10 (±7 meV/atom)

a) P1, 160.2 Å³ per formula unit, energy above the lowest 61 meV/atom
   Li: 6 O at 1.95–2.23 Å
   Co: 6 O at 1.80–1.98 Å
   Ni: 6 O at 1.86–2.08 Å
   O: 0 to 3 Ni at 1.86–2.08 Å, 1 to 2 Co at 1.80–1.98 Å, 2 to 3 Li at 1.95–2.23 Å

b) P2, 163.4 Å³ per formula unit, energy above the lowest 0 meV/atom
   Li: 6 O at 1.90–2.46 Å
   Co: 6 O at 1.86–1.92 Å
   Ni: 6 O at 1.85–2.07 Å
   O: 0 to 3 Co at 1.86–1.92 Å, 0 to 3 Ni at 1.85–2.07 Å, 1 to 3 Li at 1.90–2.46 Å